# Relaxed crystal structure (calculated, from a machine-learned potential, ±0.03 eV/atom)

### Li7Co3Mn2O12
Space group C2/m (No. 12), 48 atoms in the conventional cell
Cell: a = 15.040 Å, b = 2.844 Å, c = 10.194 Å, β = 109.94 °
Li ×4 at 0.1630 0.5000 0.4058; neighbours 6 O at 1.91–2.17 Å
Li ×4 at 0.1621 0.5000 0.9050; neighbours 6 O at 1.98–2.47 Å
Li ×4 at 0.0057 0.0000 0.2337; neighbours 6 O at 1.97–2.31 Å
Li ×2 at 0.0000 0.5000 0.0000; neighbours 6 O at 2.10–2.12 Å
Mn ×4 at 0.1655 0.0000 0.6597; neighbours 6 O at 1.84–1.94 Å
Co ×4 at 0.1536 0.0000 0.1419; neighbours 6 O at 1.76–2.47 Å
Co ×2 at 0.0000 0.5000 0.5000; neighbours 6 O at 1.92 Å
O ×4 at 0.2339 0.5000 0.6167; neighbours 2 Mn at 1.89 Å, 3 Li at 2.05–2.17 Å, 1 Co at 2.47 Å
O ×4 at 0.2581 0.5000 0.1555; neighbours 1 Mn at 1.84 Å, 3 Li at 2.08–2.47 Å, 2 Co at 2.09 Å
O ×4 at 0.0763 0.0000 0.4699; neighbours 2 Co at 1.92 Å, 1 Mn at 1.94 Å, 3 Li at 2.17–2.28 Å
O ×4 at 0.0905 0.0000 0.9610; neighbours 1 Co at 1.76 Å, 5 Li at 1.98–2.10 Å
O ×4 at 0.4096 0.0000 0.7889; neighbours 4 Li at 1.91–2.12 Å, 2 Co at 1.97 Å
O ×4 at 0.4137 0.0000 0.3117; neighbours 1 Co at 1.92 Å, 2 Mn at 1.94 Å, 3 Li at 2.11–2.31 Å
Volume 204.9 Å³ per formula unit, formation energy -1.878 eV/atom

# Relaxed crystal structure (±3 kJ/mol per atom)

Mn6O5F7
Space group P1 (No. 1), 36 atoms in the conventional cell
Cell: a = 4.534 Å, b = 5.593 Å, c = 15.418 Å, α = 89.31 °, β = 89.21 °, γ = 87.73 °
Mn ×1 at 0.0122 0.1715 0.4179; neighbours 3 O at 1.90–2.11 Å, 3 F at 1.98–2.24 Å
Mn ×1 at 0.0376 0.8462 0.2416; neighbours 5 F at 1.98–2.30 Å, 1 O at 2.02 Å
Mn ×1 at 0.0436 0.1660 0.0791; neighbours 4 O at 1.86–2.17 Å, 2 F at 2.04–2.34 Å
Mn ×1 at 0.0056 0.1399 0.7396; neighbours 3 O at 1.88–1.97 Å, 3 F at 1.97–2.19 Å
Mn ×1 at 0.0210 0.8594 0.5763; neighbours 2 O at 1.87 Å, 4 F at 1.95–2.09 Å
Mn ×1 at 0.0186 0.8497 0.9100; neighbours 4 F at 1.97–2.18 Å, 2 O at 2.08–2.10 Å
Mn ×1 at 0.4827 0.3410 0.5879; neighbours 3 O at 1.89–1.97 Å, 3 F at 1.97–2.16 Å
Mn ×1 at 0.5050 0.3265 0.9292; neighbours 2 O at 1.82–1.90 Å, 4 F at 2.04–2.08 Å
Mn ×1 at 0.5153 0.3585 0.2522; neighbours 2 O at 1.85–2.00 Å, 4 F at 1.97–2.04 Å
Mn ×1 at 0.4967 0.6460 0.0851; neighbours 3 O at 1.89–1.97 Å, 3 F at 1.95–2.10 Å
Mn ×1 at 0.4990 0.6410 0.4233; neighbours 3 O at 1.89–2.01 Å, 3 F at 1.98–2.10 Å
Mn ×1 at 0.4908 0.6374 0.7499; neighbours 2 O at 1.86–1.95 Å, 4 F at 1.97–2.09 Å
O ×1 at 0.2035 0.1072 0.6321; neighbours 3 Mn at 1.87–1.97 Å
O ×1 at 0.2324 0.1246 0.9720; neighbours 3 Mn at 1.82–2.10 Å
O ×1 at 0.2553 0.9027 0.1283; neighbours 3 Mn at 1.88–2.02 Å
O ×1 at 0.2254 0.9001 0.4709; neighbours 3 Mn at 1.88–2.01 Å
O ×1 at 0.2341 0.8788 0.7908; neighbours 3 Mn at 1.86–2.08 Å
O ×1 at 0.2915 0.4125 0.1541; neighbours 3 Mn at 1.85–2.17 Å
O ×1 at 0.2810 0.4084 0.4833; neighbours 3 Mn at 1.89–2.11 Å
O ×1 at 0.7252 0.3797 0.0302; neighbours 3 Mn at 1.90–1.99 Å
O ×1 at 0.7329 0.3847 0.3633; neighbours 3 Mn at 1.90–2.00 Å
O ×1 at 0.7005 0.3672 0.6943; neighbours 3 Mn at 1.94–1.97 Å
F ×1 at 0.2389 0.1211 0.3089; neighbours 3 Mn at 1.98–2.11 Å
F ×1 at 0.2588 0.6020 0.3138; neighbours 3 Mn at 2.00–2.04 Å
F ×1 at 0.2420 0.6036 0.6472; neighbours 3 Mn at 1.97–2.03 Å
F ×1 at 0.2574 0.3793 0.8179; neighbours 3 Mn at 2.07–2.18 Å
F ×1 at 0.2492 0.6056 0.9765; neighbours 3 Mn at 1.97–2.05 Å
F ×1 at 0.7331 0.6306 0.2012; neighbours 3 Mn at 1.98–2.10 Å
F ×1 at 0.7502 0.6232 0.5369; neighbours 3 Mn at 1.95–2.16 Å
F ×1 at 0.7083 0.5955 0.8628; neighbours 3 Mn at 2.02–2.18 Å
F ×1 at 0.7935 0.1410 0.1898; neighbours 3 Mn at 1.97–2.10 Å
F ×1 at 0.7490 0.1267 0.5197; neighbours 3 Mn at 1.97–2.09 Å
F ×1 at 0.7479 0.8775 0.3645; neighbours 3 Mn at 1.98–2.30 Å
F ×1 at 0.7494 0.8687 0.0245; neighbours 3 Mn at 1.95–2.34 Å
F ×1 at 0.7615 0.1129 0.8454; neighbours 3 Mn at 1.97–2.09 Å
F ×1 at 0.7509 0.8633 0.6794; neighbours 3 Mn at 1.99–2.19 Å
Volume 195.3 Å³ per formula unit, formation energy −4140 kJ/mol